## Mixtures of solids and their lowest-energy products at 0 K (calculated, machine-learned potential)

Np2O5 + Ag: no products of lower energy found

YI3 + ScI3: no products of lower energy found

TbF3 + NdF3: no products of lower energy found

* * *

3 Np2O5 + 10 La -> 6 Np + 5 La2O3   -25.23 ± 0.6 eV
Pm2O3 + Sn: no products of lower energy found

* * *

Np2O5 + HfO2: no products of lower energy found

3 ReSe2 + 4 Pm → 3 Re + 2 Pm2Se3
Formation energies (kJ/mol): ReSe2 −129.6; Pm 0.0; Re 0.0; Pm2Se3 −1078.1.
ΔE = 3×(0.0) + 2×(−1078.1) − 3×(−129.6) − 4×(0.0) ≈ −1767 ± 50 kJ/mol

Nd2O3 + Ba: no products of lower energy found

PrBr3 + Sc: no products of lower energy found

* * *

Np2O5 + Ni -> NiO + 2 NpO2   -46 ± 4 kcal/mol
TcO2 + MoO2: no products of lower energy found
TlI3 + KI: no products of lower energy found
AlI3 + PtI4: no products of lower energy found

* * *

3 Np2O5 + 10 Ho ⟶ 6 Np + 5 Ho2O3   -697 ± 14 kcal/mol
Sc2S3 + Ac2S3: no products of lower energy found

* * *

Np2O5 + UO3: no products of lower energy found

WCl6 + PrCl3: no products of lower energy found

DyI3 + 3 Cs → Dy + 3 CsI
Formation energies (eV): DyI3 -6.05; Cs 0.00; Dy 0.00; CsI -3.61.
ΔE = 1×(0.00) + 3×(-3.61) − 1×(-6.05) − 3×(0.00) = -4.78 ± 0.14 eV

CoF2 + PrF3: no products of lower energy found

TcI4 + Ti → Tc + TiI4
Formation energies (eV): TcI4 -0.60; Ti 0.00; Tc 0.00; TiI4 -4.02.
ΔE = 1×(0.00) + 1×(-4.02) − 1×(-0.60) − 1×(0.00) = -3.42 ± 0.12 eV

SnS + Zn → Sn + ZnS
Formation energies (eV): SnS -1.06; Zn 0.00; Sn 0.00; ZnS -2.09.
ΔE = 1×(0.00) + 1×(-2.09) − 1×(-1.06) − 1×(0.00) = -1.03 ± 0.1 eV

AsCl3 + GeCl4: no products of lower energy found

2 PuS2 + 2 P2S3 → P4S7 + Pu2S3
Formation energies (eV): PuS2 -5.41; P2S3 -1.05; P4S7 -2.48; Pu2S3 -10.87.
ΔE = 1×(-2.48) + 1×(-10.87) − 2×(-5.41) − 2×(-1.05) = -0.43 ± 0.4 eV

WTe2 + 4 Na → W + 2 Na2Te
Formation energies (eV): WTe2 -0.467; Na 0.000; W 0.000; Na2Te -3.332.
ΔE = 1×(0.000) + 2×(-3.332) − 1×(-0.467) − 4×(0.000) ≈ -6.20 ± 0.3 eV

GaI3 + 3 K → Ga + 3 KI
Formation energies (eV): GaI3 -2.330; K 0.000; Ga 0.000; KI -3.407.
ΔE = 1×(0.000) + 3×(-3.407) − 1×(-2.330) − 3×(0.000) ≈ -7.89 ± 0.14 eV

* * *

## Isostructural A2NpO4, A = K, Rb and Cs, I4/mmm (No. 139) (±0.04 eV per atom)

compound	a (Å)	c (Å)	volume per formula unit (Å³)	A–O distance (Å)	energy of formation (eV per formula unit)
K2NpO4	4.295	13.047	120.3	2.67	-18.85
Rb2NpO4	4.317	13.761	128.2	2.89	-18.82
Cs2NpO4	4.356	14.704	139.5	3.10	-18.88

* * *

## Numbers of O neighbours of Np, 143 sites with O alone

{"neighbours": "6", "share": "37%"}
{"neighbours": "7", "share": "31%"}
{"neighbours": "8", "share": "20%"}
{"neighbours": "12", "share": "7%"}
{"neighbours": "10", "share": "3%"}
{"neighbours": "other", "share": "2%"}

* * *

## Isostructural XNpO3, X = K, Rb and Cs, Pm-3m (No. 221)

| compound | a (Å) | volume per formula unit (Å³) | X–O distance (Å) | formation energy (eV per formula unit) |
| --- | --- | --- | --- | --- |
| KNpO3 | 4.258 | 77.2 | 3.01 | -14.80 |
| RbNpO3 | 4.287 | 78.8 | 3.03 | -14.73 |
| CsNpO3 | 4.343 | 81.9 | 3.07 | -14.41 |

* * *

## Median bond lengths in relaxed crystals

- Np–O: neighbours 6, average length, median 2.16 Å, average length, middle 80% 2.01–2.45 Å, crystals 18, example NdNpO3
- Np–O: neighbours 8, average length, median 2.34 Å, average length, middle 80% 2.34–2.39 Å, crystals 10, example NpI4O12
- Np–O: neighbours 12, average length, median 2.78 Å, average length, middle 80% 2.64–2.83 Å, crystals 10, example NpTiO3